Relaxed crystal structure (computed, from a machine-learned potential, ±0.7 kcal/mol per atom)

Ti14O7F60
Space group P1 (No. 1), 81 atoms in the conventional cell
Cell: a = 6.658 Å, b = 10.245 Å, c = 17.334 Å, α = 87.38 °, β = 89.60 °, γ = 89.11 °
Ti: neighbours 6 F at 1.70–2.30 Å
O: neighbours 0 to 1 F at 1.38 Å
F: neighbours 1 to 2 Ti at 1.70–2.30 Å, 0 to 1 O at 1.38 Å
Volume 1181.0 Å³ per formula unit, formation energy -5188 kcal/mol